Mixtures of solids and their lowest-energy products at 0 K (calculated)

CuF2 + Ni → Cu + NiF2   -1.24 ± 0.08 eV
NdF3 + Rh: no products of lower energy found
IrO2 + 4 Rb → Ir + 2 Rb2O   -4.13 ± 0.14 eV
DyBr3 + 3 Na → Dy + 3 NaBr   -2.89 ± 0.14 eV

---

Relaxed crystal structures (±0.03 eV per atom)

CuN2F4
Space group P1 (No. 1), 14 atoms in the conventional cell
Cell: a = 3.407 Å, b = 5.201 Å, c = 12.437 Å, α = 99.21 °, β = 95.86 °, γ = 90.12 °
Cu ×1 at 0.5396 0.5675 0.0155; neighbours 4 F at 1.91 Å
Cu ×1 at 0.0399 0.0673 0.0151; neighbours 4 F at 1.90 Å
N ×1 at 0.5285 0.3077 0.7363; neighbours 1 N at 1.10 Å
N ×1 at 0.4404 0.1137 0.6912; neighbours 1 N at 1.10 Å
N ×1 at 0.5038 0.7026 0.2807; neighbours 1 N at 1.22 Å, 1 F at 1.38 Å
N ×1 at 0.5729 0.9201 0.3323; neighbours 1 N at 1.22 Å, 1 F at 1.38 Å
F ×1 at 0.8861 0.4127 0.5183
F ×1 at 0.0616 0.6454 0.5778
F ×1 at 0.3175 0.5359 0.3358; neighbours 1 N at 1.38 Å
F ×1 at 0.4509 0.9575 0.4361; neighbours 1 N at 1.38 Å
F ×1 at 0.1081 0.3545 0.9409; neighbours 2 Cu at 1.90 Å
F ×1 at 0.9704 0.7816 0.0900; neighbours 2 Cu at 1.90 Å
F ×1 at 0.4148 0.8542 0.9402; neighbours 2 Cu at 1.91 Å
F ×1 at 0.6652 0.2796 0.0900; neighbours 2 Cu at 1.91 Å
Volume 108.2 Å³ per formula unit, formation energy -5.19 eV per formula unit

---

CuTiNO4F7
Space group P1 (No. 1), 28 atoms in the conventional cell
Cell: a = 6.513 Å, b = 7.055 Å, c = 9.364 Å, α = 92.74 °, β = 90.15 °, γ = 97.88 °
Ti ×1 at 0.0695 0.0390 0.4949; neighbours 6 F at 1.79–1.97 Å
Ti ×1 at 0.9369 0.4891 0.9730; neighbours 6 F at 1.79–1.94 Å
Cu ×1 at 0.5399 0.8717 0.4122; neighbours 2 O at 1.88 Å, 3 F at 1.90–2.13 Å
Cu ×1 at 0.4652 0.6057 0.0963; neighbours 2 O at 1.88 Å, 3 F at 1.89–2.21 Å
N ×1 at 0.8453 0.4666 0.4134; neighbours 1 O at 1.06 Å
N ×1 at 0.9912 0.0471 0.1306; neighbours 1 O at 1.06 Å
O ×1 at 0.6145 0.7080 0.2609; neighbours 1 O at 1.49 Å, 2 Cu at 1.88 Å
O ×1 at 0.6447 0.0005 0.7561; neighbours 1 O at 1.16 Å
O ×1 at 0.8332 0.0438 0.1600; neighbours 1 N at 1.06 Å
O ×1 at 0.6951 0.8882 0.8310; neighbours 1 O at 1.16 Å
O ×1 at 0.3870 0.7093 0.2729; neighbours 1 O at 1.49 Å, 2 Cu at 1.88 Å
O ×1 at 0.4692 0.3837 0.7118; neighbours 1 O at 1.16 Å
O ×1 at 0.9873 0.5276 0.4636; neighbours 1 N at 1.06 Å
O ×1 at 0.4206 0.5321 0.6920; neighbours 1 O at 1.16 Å
F ×1 at 0.3574 0.0146 0.5154; neighbours 1 Cu at 1.90 Å, 1 Ti at 1.92 Å
F ×1 at 0.6379 0.4730 0.9778; neighbours 1 Cu at 1.89 Å, 1 Ti at 1.94 Å
F ×1 at 0.7745 0.0603 0.4609; neighbours 1 Cu at 1.92 Å, 1 Ti at 1.97 Å
F ×1 at 0.2341 0.5078 0.9805; neighbours 1 Cu at 1.89 Å, 1 Ti at 1.92 Å
F ×1 at 0.0306 0.8432 0.3531; neighbours 1 Ti at 1.86 Å
F ×1 at 0.0814 0.2480 0.6148; neighbours 1 Ti at 1.80 Å
F ×1 at 0.1328 0.2043 0.3460; neighbours 1 Ti at 1.87 Å
F ×1 at 0.0025 0.8675 0.6282; neighbours 1 Ti at 1.79 Å
F ×1 at 0.9624 0.7456 0.0255; neighbours 1 Ti at 1.84 Å
F ×1 at 0.9267 0.2301 0.9349; neighbours 1 Ti at 1.84 Å
F ×1 at 0.9162 0.4326 0.1682; neighbours 1 Ti at 1.89 Å
F ×1 at 0.9214 0.5321 0.7867; neighbours 1 Ti at 1.79 Å
F ×1 at 0.5854 0.6531 0.5540; neighbours 1 Cu at 2.13 Å
F ×1 at 0.5370 0.8754 0.9853; neighbours 1 Cu at 2.21 Å
Volume 212.9 Å³ per formula unit, formation energy -21.79 eV per formula unit

---

Na2CuF4
Space group I4/mmm (No. 139), 14 atoms in the conventional cell
Cell: a = 3.892 Å, c = 11.615 Å
Na ×4 at 0.5000 0.5000 0.8232; neighbours 8 F at 2.12–2.83 Å
Cu ×2 at 0.5000 0.5000 0.5000; neighbours 4 F at 1.95 Å
F ×4 at 0.5000 0.0000 0.5000; neighbours 2 Cu at 1.95 Å, 4 Na at 2.83 Å
F ×4 at 0.5000 0.0000 0.7500; neighbours 4 Na at 2.12 Å
Volume 88.0 Å³ per formula unit, formation energy -15.94 eV per formula unit

---

Na3CuF6
Space group P2_1/c (No. 14), 20 atoms in the conventional cell
Cell: a = 5.382 Å, b = 5.639 Å, c = 9.413 Å, β = 124.45 °
Na ×2 at 0.5000 0.5000 0.0000; neighbours 6 F at 2.20–2.26 Å
Na ×4 at 0.2741 0.9379 0.7549; neighbours 8 F at 2.26–2.88 Å
Cu ×2 at 0.0000 0.5000 0.5000; neighbours 6 F at 1.87 Å
F ×4 at 0.2379 0.2241 0.5710; neighbours 1 Cu at 1.88 Å, 4 Na at 2.26–2.88 Å
F ×4 at 0.1073 0.5536 0.7249; neighbours 1 Cu at 1.88 Å, 3 Na at 2.25–2.30 Å
F ×4 at 0.3358 0.6772 0.5526; neighbours 1 Cu at 1.87 Å, 4 Na at 2.20–2.71 Å
Volume 117.8 Å³ per formula unit, formation energy -24.51 eV per formula unit

---

NaCuF3
Space group P-1 (No. 2), 20 atoms in the conventional cell
Cell: a = 5.336 Å, b = 5.518 Å, c = 7.869 Å, α = 89.36 °, β = 87.58 °, γ = 86.53 °
Na ×2 at 0.4883 0.4427 0.2392; neighbours 7 F at 2.24–2.66 Å
Na ×2 at 0.0275 0.9392 0.2594; neighbours 7 F at 2.25–2.65 Å
Cu ×1 at 0.5000 0.0000 0.0000; neighbours 6 F at 1.88–2.27 Å
Cu ×1 at 0.0000 0.5000 0.0000; neighbours 6 F at 1.87–2.24 Å
Cu ×1 at 0.5000 0.0000 0.5000; neighbours 6 F at 1.88–2.27 Å
Cu ×1 at 0.0000 0.5000 0.5000; neighbours 6 F at 1.88–2.27 Å
F ×2 at 0.1131 0.4514 0.7736; neighbours 2 Cu at 1.87–2.27 Å, 2 Na at 2.24–2.35 Å
F ×2 at 0.3860 0.9560 0.7273; neighbours 2 Cu at 1.88–2.27 Å, 2 Na at 2.25–2.28 Å
F ×2 at 0.1941 0.1966 0.4504; neighbours 2 Cu at 1.95 Å, 3 Na at 2.32–2.66 Å
F ×2 at 0.7202 0.3227 0.5644; neighbours 2 Cu at 1.88–2.27 Å, 2 Na at 2.24–2.39 Å
F ×2 at 0.3219 0.7244 0.0549; neighbours 2 Cu at 1.88–2.24 Å, 3 Na at 2.28–2.64 Å
F ×2 at 0.7961 0.7924 0.9308; neighbours 2 Cu at 1.96–1.97 Å, 2 Na at 2.31–2.49 Å
Volume 57.8 Å³ per formula unit, formation energy -11.71 eV per formula unit

---

Na2CuPdF6
Space group P1 (No. 1), 10 atoms in the conventional cell
Cell: a = 5.413 Å, b = 5.559 Å, c = 5.606 Å, α = 118.11 °, β = 90.03 °, γ = 117.81 °
Na ×1 at 0.2847 0.5616 0.8495; neighbours 6 F at 2.21–2.49 Å
Na ×1 at 0.7764 0.5539 0.3477; neighbours 6 F at 2.19–2.58 Å
Cu ×1 at 0.4990 0.9962 0.4918; neighbours 6 F at 1.92–2.25 Å
Pd ×1 at 0.9973 0.9961 0.9917; neighbours 6 F at 2.12–2.19 Å
F ×1 at 0.6164 0.8654 0.7101; neighbours 1 Cu at 1.92 Å, 1 Pd at 2.19 Å, 2 Na at 2.26–2.44 Å
F ×1 at 0.1283 0.4859 0.2070; neighbours 1 Pd at 2.12 Å, 2 Na at 2.19–2.32 Å, 1 Cu at 2.25 Å
F ×1 at 0.3747 0.0874 0.2366; neighbours 1 Cu at 1.94 Å, 1 Pd at 2.17 Å, 2 Na at 2.25–2.49 Å
F ×1 at 0.7144 0.8628 0.2376; neighbours 1 Cu at 1.94 Å, 1 Pd at 2.17 Å, 2 Na at 2.23–2.42 Å
F ×1 at 0.2455 0.0887 0.7068; neighbours 1 Cu at 1.92 Å, 1 Pd at 2.18 Å, 2 Na at 2.26–2.58 Å
F ×1 at 0.8633 0.5019 0.7212; neighbours 1 Pd at 2.14 Å, 1 Cu at 2.21 Å, 2 Na at 2.21–2.32 Å
Volume 126.3 Å³ per formula unit, formation energy -21.30 eV per formula unit

---

Rb2NaCuF6
Space group Fm-3m (No. 225), 40 atoms in the conventional cell
Cell: a = 8.296 Å
Rb ×8 at 0.2500 0.2500 0.7500; neighbours 12 F at 2.94 Å
Na ×4 at 0.0000 0.0000 0.0000; neighbours 6 F at 2.26 Å
Cu ×4 at 0.0000 0.0000 0.5000; neighbours 6 F at 1.88 Å
F ×24 at 0.7271 0.0000 0.0000; neighbours 1 Cu at 1.88 Å, 1 Na at 2.26 Å, 4 Rb at 2.94 Å
Volume 142.7 Å³ per formula unit, formation energy -25.15 eV per formula unit
Same arrangement of atoms: K2AgLuCl6, Ba2DyBiO6, Cs2CuYI6, K2LiCrF6

---

NaSr7Cu8S8F8
Space group P4mm (No. 99), 32 atoms in the conventional cell
Cell: a = 7.832 Å, c = 8.654 Å
Na ×1 at 0.0000 0.0000 0.9618; neighbours 4 F at 2.28 Å, 4 S at 3.34 Å
Sr ×4 at 0.2483 0.7517 0.6702; neighbours 4 F at 2.39–2.43 Å, 4 S at 3.15 Å
Sr ×2 at 0.5000 0.0000 0.9993; neighbours 4 F at 2.42 Å, 4 S at 3.16 Å
Sr ×1 at 0.5000 0.5000 0.0028; neighbours 4 F at 2.43 Å, 4 S at 3.12 Å
Cu ×4 at 0.7491 0.5000 0.3349; neighbours 4 S at 2.39–2.42 Å
Cu ×4 at 0.0000 0.7522 0.3285; neighbours 4 S at 2.38–2.44 Å
S ×4 at 0.7478 0.7478 0.1744; neighbours 4 Cu at 2.38 Å, 3 Sr at 3.12–3.16 Å, 1 Na at 3.34 Å
S ×1 at 0.0000 0.0000 0.4934; neighbours 4 Cu at 2.41 Å, 4 Sr at 3.15 Å
S ×2 at 0.0000 0.5000 0.4946; neighbours 4 Cu at 2.40–2.44 Å, 4 Sr at 3.16 Å
S ×1 at 0.5000 0.5000 0.4996; neighbours 4 Cu at 2.42 Å, 4 Sr at 3.15 Å
F ×4 at 0.5000 0.7483 0.8349; neighbours 4 Sr at 2.43 Å
F ×4 at 0.7467 0.0000 0.8313; neighbours 1 Na at 2.28 Å, 3 Sr at 2.39–2.42 Å
Volume 530.8 Å³ per formula unit, formation energy -72.13 eV per formula unit

---

CuFe2S3 polymorphs (±7 meV/atom)

1) P3m1, 111.3 Å³ per formula unit, energy above the lowest 26 meV/atom; a = 3.757 Å, c = 9.102 Å
   Fe: 4 S at 2.21–2.33 Å
   Cu: 4 S at 2.26–2.34 Å
   S: 1 to 4 Fe at 2.21–2.33 Å, 0 to 3 Cu at 2.26–2.34 Å
2) P1, 91.0 Å³ per formula unit, energy above the lowest 71 meV/atom; a = 6.055 Å, b = 6.063 Å, c = 11.423 Å, α = 90.0 °, β = 90.4 °, γ = 119.8 °
   Fe: 6 S at 2.39–2.55 Å
   Cu: 6 S at 2.42–2.59 Å
   S: 2 to 6 Fe at 2.39–2.55 Å, 0 to 4 Cu at 2.42–2.59 Å
3) Pnma, 112.3 Å³ per formula unit, energy above the lowest 0 meV/atom; a = 6.211 Å, b = 11.151 Å, c = 6.487 Å
   Fe: 4 S at 2.26–2.30 Å
   Cu: 4 S at 2.27–2.32 Å
   S: 2 to 3 Fe at 2.26–2.30 Å, 1 to 2 Cu at 2.27–2.32 Å

---

Relaxed crystal structures (±5 kJ/mol per atom)

CuFeS2
Space group P-4m2 (No. 115), 4 atoms in the conventional cell
Cell: a = 3.724 Å, c = 5.247 Å
Fe ×1 at 0.0000 0.0000 0.0000; neighbours 4 S at 2.27 Å
Cu ×1 at 0.5000 0.5000 0.5000; neighbours 4 S at 2.28 Å
S ×2 at 0.0000 0.5000 0.7523; neighbours 2 Fe at 2.27 Å, 2 Cu at 2.28 Å
Volume 72.7 Å³ per formula unit, formation energy -179 kJ/mol

---

MgZn2Ti2O6
Space group P-1 (No. 2), 11 atoms in the conventional cell
Cell: a = 5.076 Å, b = 5.077 Å, c = 5.708 Å, α = 66.67 °, β = 65.06 °, γ = 60.81 °
Mg ×1 at 0.5000 0.5000 0.5000; neighbours 6 O at 2.01–2.08 Å
Ti ×2 at 0.8652 0.8564 0.4512; neighbours 6 O at 1.93–2.25 Å, 1 Ti at 2.75 Å
Zn ×2 at 0.6736 0.6706 0.9921; neighbours 6 O at 2.08–2.26 Å
O ×2 at 0.5342 0.9265 0.2792; neighbours 2 Ti at 2.06–2.11 Å, 1 Mg at 2.08 Å, 2 Zn at 2.11–2.16 Å
O ×2 at 0.9087 0.2711 0.2574; neighbours 1 Mg at 2.02 Å, 2 Ti at 2.03–2.13 Å, 2 Zn at 2.08–2.14 Å
O ×2 at 0.2481 0.5607 0.2757; neighbours 2 Ti at 1.93–2.25 Å, 1 Mg at 2.01 Å, 2 Zn at 2.08–2.26 Å
Volume 113.0 Å³ per formula unit, formation energy -2657 kJ/mol

---

Ca7Zn2N6
Space group C2/m (No. 12), 30 atoms in the conventional cell
Cell: a = 6.989 Å, b = 11.443 Å, c = 6.084 Å, β = 92.14 °
Ca ×2 at 0.0000 0.5000 0.0000; neighbours 6 N at 2.30–3.12 Å
Ca ×4 at 0.0000 0.6489 0.5000; neighbours 6 N at 2.42–3.12 Å
Ca ×8 at 0.8549 0.1588 0.1751; neighbours 4 N at 2.36–2.47 Å
Zn ×4 at 0.6870 0.5000 0.3645; neighbours 3 N at 2.01–2.08 Å
N ×8 at 0.7036 0.3409 0.2280; neighbours 1 Zn at 2.01 Å, 6 Ca at 2.36–3.12 Å
N ×4 at 0.8154 0.5000 0.6787; neighbours 1 Zn at 2.08 Å, 5 Ca at 2.30–2.42 Å
Volume 243.1 Å³ per formula unit, formation energy -972 kJ/mol

---

Ba2MgNiMoO6
Space group P1 (No. 1), 11 atoms in the conventional cell
Cell: a = 5.936 Å, b = 5.987 Å, c = 6.646 Å, α = 71.93 °, β = 89.36 °, γ = 61.56 °
Ba ×1 at 0.2058 0.5862 0.7484; neighbours 9 O at 2.68–3.50 Å
Ba ×1 at 0.8445 0.3096 0.3569; neighbours 9 O at 2.68–3.40 Å
Mg ×1 at 0.5471 0.9119 0.8358; neighbours 3 O at 1.93 Å
Ni ×1 at 0.8873 0.2267 0.8508; neighbours 3 O at 1.84–1.86 Å
Mo ×1 at 0.5050 0.9851 0.2805; neighbours 3 O at 1.76 Å
O ×1 at 0.6504 0.1791 0.7126; neighbours 1 Ni at 1.86 Å, 1 Mg at 1.93 Å, 3 Ba at 2.68–3.45 Å
O ×1 at 0.8361 0.7766 0.3982; neighbours 1 Mo at 1.77 Å, 3 Ba at 2.76–3.14 Å
O ×1 at 0.7910 0.5273 0.9245; neighbours 1 Ni at 1.84 Å, 1 Mg at 1.94 Å, 3 Ba at 2.71–3.50 Å
O ×1 at 0.2991 0.8485 0.3571; neighbours 1 Mo at 1.76 Å, 3 Ba at 2.79–3.31 Å
O ×1 at 0.1844 0.0604 0.7360; neighbours 1 Ni at 1.86 Å, 1 Mg at 1.93 Å, 3 Ba at 2.75–3.24 Å
O ×1 at 0.3744 0.3386 0.1845; neighbours 1 Mo at 1.76 Å, 3 Ba at 2.75–3.40 Å
Volume 194.8 Å³ per formula unit, formation energy -2304 kJ/mol

---

Be2HgTe
Space group Cm (No. 8), 8 atoms in the conventional cell
Cell: a = 8.337 Å, b = 3.129 Å, c = 7.068 Å, β = 122.90 °
Be ×2 at 0.8178 0.5000 0.1220; neighbours 2 Be at 2.21 Å, 1 Te at 2.37 Å, 3 Hg at 2.49 Å
Be ×2 at 0.1336 0.5000 0.8778; neighbours 2 Be at 2.21 Å, 1 Te at 2.38 Å, 3 Hg at 2.46–2.49 Å
Hg ×2 at 0.4743 0.5000 0.9932; neighbours 6 Be at 2.46–2.50 Å, 2 Hg at 3.13 Å, 1 Te at 3.25 Å
Te ×2 at 0.0714 0.5000 0.5070; neighbours 2 Be at 2.37 Å, 2 Te at 3.13 Å, 1 Hg at 3.25 Å
Volume 77.4 Å³ per formula unit, formation energy 54 kJ/mol

---

MgIn2N2
Space group R-3m (No. 166), 15 atoms in the conventional cell
Cell: a = 3.290 Å, c = 22.893 Å
Mg ×3 at 0.0000 0.0000 0.0000; neighbours 6 N at 2.30 Å
In ×6 at 0.6667 0.3333 0.7728; neighbours 3 N at 2.21 Å, 1 In at 2.77 Å
N ×6 at 0.3333 0.6667 0.9431; neighbours 3 In at 2.21 Å, 3 Mg at 2.30 Å
Volume 71.5 Å³ per formula unit, formation energy -146 kJ/mol

---

YRu4B4
Space group I4_1/acd (No. 142), 72 atoms in the conventional cell, origin choice 2
Cell: a = 7.419 Å, c = 14.985 Å
Y ×8 at 0.5000 0.7500 0.1250; neighbours 12 Ru at 2.90–3.19 Å, 12 B at 2.94–3.18 Å
B ×32 at 0.3327 0.1090 0.0437; neighbours 1 B at 1.80 Å, 5 Ru at 2.12–2.27 Å, 3 Y at 2.94–3.18 Å
Ru ×32 at 0.1157 0.8984 0.0633; neighbours 5 B at 2.12–2.27 Å, 6 Ru at 2.71–3.09 Å, 3 Y at 2.90–3.19 Å
Volume 103.1 Å³ per formula unit, formation energy -412 kJ/mol

---

CuTeO4
Space group Imma (No. 74), 24 atoms in the conventional cell
Cell: a = 5.647 Å, b = 5.904 Å, c = 9.442 Å
Cu ×4 at 0.7500 0.2500 0.2500; neighbours 6 O at 1.98–2.45 Å
Te ×4 at 0.0000 0.5000 0.0000; neighbours 6 O at 1.90–1.97 Å
O ×8 at 0.5000 0.0292 0.3001; neighbours 1 Te at 1.90 Å, 2 Cu at 1.98 Å
O ×8 at 0.2295 0.7500 0.0094; neighbours 2 Te at 1.97 Å, 1 Cu at 2.45 Å
Volume 78.7 Å³ per formula unit, formation energy -500 kJ/mol